## Crystal structures (calculated, ±3 kJ/mol per atom)

Mn3Se4O12
Space group P-1 (No. 2), 38 atoms in the conventional cell
Cell: a = 7.956 Å, b = 8.259 Å, c = 9.902 Å, α = 73.60 °, β = 70.29 °, γ = 62.06 °
Mn ×1 at 0.0000 0.0000 0.0000; neighbours 6 O at 1.91–2.23 Å
Mn ×1 at 0.0000 0.0000 0.5000; neighbours 6 O at 1.89–2.18 Å
Mn ×2 at 0.0520 0.6851 0.7756; neighbours 6 O at 1.90–2.35 Å
Mn ×2 at 0.0622 0.3268 0.6788; neighbours 6 O at 2.14–2.38 Å
Se ×2 at 0.2837 0.5837 0.4406; neighbours 3 O at 1.65–1.73 Å
Se ×2 at 0.2654 0.5450 0.0371; neighbours 3 O at 1.69 Å
Se ×2 at 0.3123 0.0223 0.1645; neighbours 3 O at 1.62–1.79 Å
Se ×2 at 0.3388 0.9319 0.6740; neighbours 3 O at 1.66–1.75 Å
O ×2 at 0.0987 0.7970 0.4009; neighbours 1 Se at 1.73 Å, 2 Mn at 1.89–2.38 Å
O ×2 at 0.0503 0.5321 0.1339; neighbours 1 Se at 1.69 Å, 2 Mn at 2.16–2.17 Å
O ×2 at 0.2080 0.7679 0.0483; neighbours 1 Se at 1.70 Å, 1 Mn at 1.92 Å
O ×2 at 0.1892 0.5250 0.6216; neighbours 1 Se at 1.72 Å, 2 Mn at 1.98–2.16 Å
O ×2 at 0.2687 0.5580 0.8618; neighbours 1 Se at 1.70 Å, 1 Mn at 1.90 Å
O ×2 at 0.2187 0.4719 0.3673; neighbours 1 Se at 1.65 Å, 1 Mn at 2.18 Å
O ×2 at 0.1478 0.0489 0.8086; neighbours 1 Se at 1.73 Å, 2 Mn at 1.91–2.20 Å
O ×2 at 0.1090 0.1465 0.0842; neighbours 1 Se at 1.78 Å, 2 Mn at 1.93–2.23 Å
O ×2 at 0.1562 0.1386 0.3176; neighbours 1 Se at 1.79 Å, 2 Mn at 1.93–2.18 Å
O ×2 at 0.3330 0.1305 0.5706; neighbours 1 Se at 1.66 Å, 1 Mn at 2.14 Å
O ×2 at 0.2117 0.8620 0.6044; neighbours 1 Se at 1.75 Å, 2 Mn at 1.98–2.35 Å
O ×2 at 0.5505 0.8644 0.9088; neighbours 1 Se at 1.62 Å
Volume 267.5 Å³ per formula unit, formation energy -2439 kJ/mol

Sr2Mn2SeO4
Space group Pnma (No. 62), 36 atoms in the conventional cell
Cell: a = 9.440 Å, b = 10.300 Å, c = 6.240 Å
Sr ×8 at 0.3713 0.4514 0.7344; neighbours 4 O at 2.44–2.46 Å, 3 Se at 3.27–3.81 Å
Mn ×4 at 0.3806 0.2500 0.2244; neighbours 4 O at 1.89–1.91 Å, 2 Mn at 2.73 Å, 1 Se at 2.97 Å
Mn ×4 at 0.1208 0.2500 0.0322; neighbours 4 O at 1.91 Å, 2 Mn at 2.73 Å, 1 Se at 2.74 Å
Se ×4 at 0.6141 0.2500 0.9064; neighbours 2 Mn at 2.74–2.97 Å, 6 Sr at 3.27–3.81 Å
O ×8 at 0.9760 0.3722 0.1024; neighbours 2 Mn at 1.89–1.91 Å, 2 Sr at 2.46 Å
O ×8 at 0.2686 0.3743 0.0743; neighbours 2 Mn at 1.91 Å, 2 Sr at 2.44–2.46 Å
Volume 151.7 Å³ per formula unit, formation energy -2112 kJ/mol